Crystal structures (computed, machine-learned potential, ±0.05 eV per atom)

### ZnH2P2O6
Space group R-3 (No. 148), 198 atoms in the conventional cell
Cell: a = 21.105 Å, c = 7.865 Å
Zn ×18 at 0.3005 0.9401 0.2923
P ×18 at 0.2227 0.9854 0.9909
P ×18 at 0.1462 0.9032 0.4785
H ×18 at 0.1915 0.0159 0.0925
H ×18 at 0.1251 0.9271 0.6203
O ×18 at 0.2906 0.9952 0.0797
O ×18 at 0.2289 0.9481 0.4685
O ×18 at 0.3196 0.8841 0.4780
O ×18 at 0.2239 0.8446 0.1901
O ×18 at 0.1646 0.9040 0.9497
O ×18 at 0.1184 0.9256 0.3146
Volume 168.6 Å³ per formula unit, formation energy -14.74 eV per formula unit

---

### CaBiCO4F
Space group C2 (No. 5), 32 atoms in the conventional cell
Cell: a = 5.512 Å, b = 5.285 Å, c = 13.538 Å, β = 94.76 °
Ca ×4 at 0.7215 0.2499 0.4000
Bi ×4 at 0.2124 0.2533 0.9064
C ×4 at 0.3371 0.2505 0.2490
O ×4 at 0.6101 0.0400 0.7075
O ×4 at 0.8904 0.9595 0.2925
O ×4 at 0.2473 0.2508 0.1571
O ×2 at 0.0000 0.0009 0.0000
O ×2 at 0.5000 0.0020 0.0000
F ×2 at 0.0000 0.0040 0.5000
F ×2 at 0.0000 0.4951 0.5000
Volume 98.3 Å³ per formula unit, formation energy -18.16 eV per formula unit

---

### Pd2La2O5
Space group P4_2/m (No. 84), 18 atoms in the conventional cell
Cell: a = 6.670 Å, c = 5.600 Å
La ×4 at 0.2640 0.8928 0.5000
Pd ×4 at 0.4048 0.6914 0.0000
O ×8 at 0.4054 0.2009 0.7418
O ×2 at 0.0000 0.0000 0.2500
Volume 124.6 Å³ per formula unit, formation energy -21.77 eV per formula unit
Same arrangement of atoms: Pd2Nd2O5

---

### Sm6MnS10
Space group P1 (No. 1), 68 atoms in the conventional cell
Cell: a = 7.238 Å, b = 7.247 Å, c = 29.752 Å, α = 94.30 °, β = 95.02 °, γ = 108.95 °
Sm: neighbours 8 S at 2.72–3.46 Å
Mn: neighbours 6 S at 2.51–2.94 Å
S: neighbours 0 to 2 Mn at 2.51–2.94 Å, 4 to 6 Sm at 2.72–3.46 Å
Volume 365.4 Å³ per formula unit, formation energy -37.38 eV per formula unit

---

### Zr4FeCo
Space group I422 (No. 97), 12 atoms in the conventional cell
Cell: a = 6.293 Å, c = 5.620 Å
Zr ×8 at 0.1757 0.6757 0.2500
Fe ×2 at 0.0000 0.0000 0.5000
Co ×2 at 0.0000 0.0000 0.0000
Volume 111.3 Å³ per formula unit, formation energy -1.03 eV per formula unit
Same arrangement of atoms: RhPdPb4, FeCoSn4

---

### Li4Nd3SbTeO12
Space group P1 (No. 1), 84 atoms in the conventional cell
Cell: a = 10.847 Å, b = 10.852 Å, c = 10.898 Å, α = 109.05 °, β = 109.71 °, γ = 109.28 °
Li: neighbours 4 to 5 O at 1.78–2.45 Å
Nd: neighbours 8 O at 2.31–2.80 Å
Sb: neighbours 6 O at 1.96–2.02 Å
Te: neighbours 6 O at 1.90–1.97 Å
O: neighbours 0 to 1 Te at 1.90–1.97 Å, 1 to 3 Li at 1.78–2.45 Å, 2 Nd at 2.31–2.80 Å, 0 to 1 Sb at 1.96–2.02 Å
Volume 248.0 Å³ per formula unit, formation energy -55.35 eV per formula unit